# Crystal structure (calculated, ±3 kJ/mol per atom)

Li2Cr4O13
Space group C2/c (No. 15), 76 atoms in the conventional cell
Cell: a = 13.859 Å, b = 6.500 Å, c = 13.069 Å, β = 107.75 °
Li ×8 at 0.7791 0.4041 0.4273; neighbours 6 O at 1.96–2.30 Å
Cr ×8 at 0.5266 0.3324 0.3711; neighbours 4 O at 1.59–1.77 Å
Cr ×8 at 0.7947 0.9139 0.3633; neighbours 4 O at 1.60–1.83 Å
O ×8 at 0.5586 0.1755 0.4691; neighbours 1 Cr at 1.59 Å, 1 Li at 2.30 Å
O ×8 at 0.6182 0.4825 0.3756; neighbours 1 Cr at 1.59 Å, 1 Li at 2.18 Å
O ×8 at 0.5758 0.4814 0.1310; neighbours 2 Cr at 1.71–1.83 Å
O ×8 at 0.8039 0.7009 0.4274; neighbours 1 Cr at 1.60 Å, 1 Li at 1.96 Å
O ×8 at 0.7493 0.0951 0.4220; neighbours 1 Cr at 1.63 Å, 2 Li at 2.05–2.12 Å
O ×8 at 0.7302 0.8860 0.2393; neighbours 1 Cr at 1.61 Å, 1 Li at 2.15 Å
O ×4 at 0.5000 0.1911 0.2500; neighbours 2 Cr at 1.77 Å
Volume 280.3 Å³ per formula unit, formation energy -3135 kJ/mol

# Crystal structure (±0.03 eV/atom)

### Li5CrO5
Space group C2 (No. 5), 22 atoms in the conventional cell
Cell: a = 9.303 Å, b = 3.990 Å, c = 5.579 Å, β = 108.55 °
Li ×2 at 0.0000 0.0129 0.5000
Li ×4 at 0.6944 0.9951 0.8606
Li ×4 at 0.7122 0.9916 0.3424
Cr ×2 at 0.0000 0.9195 0.0000
O ×2 at 0.0000 0.5117 0.0000
O ×4 at 0.6402 0.5054 0.8333
O ×4 at 0.6523 0.5031 0.3086
Volume 98.2 Å³ per formula unit, formation energy -2.077 eV/atom